# Lowest-energy products of mixtures of solids, 0 K (computed, machine-learned potential)

GeTe + Al2Te3: no products of lower energy found

Dy2S3 + MnS: no products of lower energy found

Pr2S3 + Pu → 2 PrS + PuS
Formation energies (eV): Pr2S3 -12.133; Pu 0.000; PrS -4.726; PuS -4.288.
ΔE = 2×(-4.726) + 1×(-4.288) − 1×(-12.133) − 1×(0.000) ≈ -1.61 ± 0.5 eV

3 CdO + 2 La → 3 Cd + La2O3
Formation energies (eV): CdO -2.66; La 0.00; Cd 0.00; La2O3 -18.57.
ΔE = 3×(0.00) + 1×(-18.57) − 3×(-2.66) − 2×(0.00) = -10.59 ± 0.16 eV

VF5 + Pd → PdF2 + VF3
Formation energies (eV): VF5 -15.633; Pd 0.000; PdF2 -3.736; VF3 -12.669.
ΔE = 1×(-3.736) + 1×(-12.669) − 1×(-15.633) − 1×(0.000) ≈ -0.77 ± 0.14 eV

3 HgO + 2 Tm → 3 Hg + Tm2O3
Formation energies (eV): HgO -0.93; Tm 0.00; Hg 0.00; Tm2O3 -19.70.
ΔE = 3×(0.00) + 1×(-19.70) − 3×(-0.93) − 2×(0.00) = -16.91 ± 0.16 eV


HgO + Nd2O3 = HgNd2O4   -0.45 ± 0.12 eV
3 PtSe2 + 4 Gd = 3 Pt + 2 Gd2Se3   -18.12 ± 0.5 eV
2 Pr2Se3 + 3 Zr = 4 PrSe + Zr2Se + ZrSe   -1.62 ± 0.5 eV
SiI4 + TbI3: no products of lower energy found
CrBr3 + Gd = Cr + GdBr3   -4.38 ± 0.1 eV
2 Np2O5 + 2 Rb = 3 NpO2 + Rb2NpO4   -6.82 ± 0.3 eV


3 RuO2 + 4 Pr -> 3 Ru + 2 Pr2O3
Formation energies (eV): RuO2 -3.217; Pr 0.000; Ru 0.000; Pr2O3 -18.634.
ΔE = 3×(0.000) + 2×(-18.634) − 3×(-3.217) − 4×(0.000) ≈ -27.62 ± 0.3 eV

3 MgF2 + 3 Nd -> 2 NdF3 + Mg3Nd
Formation energies (eV): MgF2 -11.684; Nd 0.000; NdF3 -17.610; Mg3Nd -0.534.
ΔE = 2×(-17.610) + 1×(-0.534) − 3×(-11.684) − 3×(0.000) ≈ -0.70 ± 0.2 eV

DyN + Si3N4: no products of lower energy found

2 Tb2Se3 + 3 Ce -> Tb + 3 CeSe + 3 TbSe
Formation energies (eV): Tb2Se3 -10.827; Ce 0.000; Tb 0.000; CeSe -4.338; TbSe -4.112.
ΔE = 1×(0.000) + 3×(-4.338) + 3×(-4.112) − 2×(-10.827) − 3×(0.000) ≈ -3.70 ± 0.5 eV

3 H2S + 2 In -> 3 H2 + In2S3
Formation energies (eV): H2S -0.573; In 0.000; H2 0.000; In2S3 -3.708.
ΔE = 3×(0.000) + 1×(-3.708) − 3×(-0.573) − 2×(0.000) ≈ -1.99 ± 0.6 eV

GeBr4 + 2 Sn -> Ge + 2 SnBr2
Formation energies (eV): GeBr4 -3.58; Sn 0.00; Ge 0.00; SnBr2 -2.51.
ΔE = 1×(0.00) + 2×(-2.51) − 1×(-3.58) − 2×(0.00) = -1.44 ± 0.14 eV


Sc2Se3 + U = 2 ScSe + USe   -22 ± 20 kJ/mol
NiCl2 + Zn = Ni + ZnCl2   -108 ± 8 kJ/mol
PbI2 + AlI3: no products of lower energy found
LuCl3 + CdCl2: no products of lower energy found
MoS2 + Cu: no products of lower energy found
IrBr3 + PrBr3: no products of lower energy found


2 GaI3 + 3 Be ⟶ 2 Ga + 3 BeI2   −180 ± 20 kJ/mol
Tl2O3 + Yb2O3: no products of lower energy found
DyI3 + Zn: no products of lower energy found
NiO + CO2 ⟶ NiCO3   −67 ± 8 kJ/mol
RbBr + PmBr3: no products of lower energy found
CeO2 + CuO: no products of lower energy found
2 CeS2 + 2 Th ⟶ CeS + CeTh2S3   −478 ± 70 kJ/mol
Dy2Te3 + Hf: no products of lower energy found


ZnTe + 3 PtTe ⟶ 2 PtTe2 + PtZn
Formation energies (kcal/mol): ZnTe -28; PtTe -14; PtTe2 -27; PtZn -29.
ΔE = 2×(-27) + 1×(-29) − 1×(-28) − 3×(-14) = -13 ± 6 kcal/mol

FeCl3 + PdCl2: no products of lower energy found

Na2S + Tl2S: no products of lower energy found

PbBr2 + YbBr3: no products of lower energy found

TmI3 + KI: no products of lower energy found

Rh2Se3 + Ag: no products of lower energy found

3 ThF4 + 4 Y ⟶ 3 Th + 4 YF3
Formation energies (kcal/mol): ThF4 -505.4; Y 0.0; Th 0.0; YF3 -414.5.
ΔE = 3×(0.0) + 4×(-414.5) − 3×(-505.4) − 4×(0.0) ≈ -142 ± 9 kcal/mol

Na2Te + Tm2Te3: no products of lower energy found

LaBr3 + Os: no products of lower energy found

EuO + Ta: no products of lower energy found